Relaxed crystal structures (calculated, ±1.2 kcal/mol per atom)

Nd2Ru2O7
Space group Fd-3m (No. 227), 88 atoms in the conventional cell, origin choice 2
Cell: a = 10.287 Å
Nd ×16 at 0.5000 0.2500 0.2500
Ru ×16 at 0.0000 0.2500 0.2500
O ×48 at 0.8750 0.8750 0.0819
O ×8 at 0.6250 0.1250 0.1250
Volume 136.1 Å³ per formula unit, formation energy -591 kcal/mol

CsBiO2
Space group C2/c (No. 15), 16 atoms in the conventional cell
Cell: a = 8.201 Å, b = 9.057 Å, c = 5.944 Å, β = 122.35 °
Cs ×4 at 0.5000 0.1405 0.7500
Bi ×4 at 0.5000 0.4096 0.2500
O ×8 at 0.8242 0.0545 0.2930
Volume 93.2 Å³ per formula unit, formation energy -133 kcal/mol

Dy2Ru2O7
Space group Fd-3m (No. 227), 88 atoms in the conventional cell, origin choice 2
Cell: a = 10.110 Å
Dy ×16 at 0.2500 0.2500 0.0000
Ru ×16 at 0.2500 0.7500 0.0000
O ×8 at 0.1250 0.1250 0.1250
O ×48 at 0.8750 0.6631 0.3750
Volume 129.2 Å³ per formula unit, formation energy -605 kcal/mol

Li2YAl
Space group Pmm2 (No. 25), 4 atoms in the conventional cell
Cell: a = 3.399 Å, b = 5.044 Å, c = 5.168 Å
Li ×1 at 0.0000 0.0000 0.7342
Li ×1 at 0.5000 0.0000 0.1667
Y ×1 at 0.5000 0.5000 0.5544
Al ×1 at 0.0000 0.5000 0.0447
Volume 88.6 Å³ per formula unit, formation energy -5 kcal/mol

CsNd3
Space group I4/mmm (No. 139), 8 atoms in the conventional cell
Cell: a = 5.315 Å, c = 10.710 Å
Cs ×2 at 0.5000 0.5000 0.5000
Nd ×4 at 0.0000 0.5000 0.2500
Nd ×2 at 0.5000 0.5000 0.0000
Volume 151.2 Å³ per formula unit, formation energy 56 kcal/mol

HgH7TeO7
Space group P1 (No. 1), 32 atoms in the conventional cell
Cell: a = 5.907 Å, b = 6.804 Å, c = 8.583 Å, α = 91.55 °, β = 104.74 °, γ = 92.43 °
Hg ×1 at 0.3276 0.0503 0.3886
Hg ×1 at 0.6928 0.9471 0.5820
Te ×1 at 0.0016 0.4995 0.5049
Te ×1 at 0.9963 0.9973 0.0026
H ×1 at 0.1204 0.7121 0.7477
H ×1 at 0.0689 0.2600 0.7186
H ×1 at 0.1896 0.3316 0.0129
H ×1 at 0.2845 0.4871 0.3367
H ×1 at 0.4762 0.5187 0.8144
H ×1 at 0.5878 0.0342 0.8459
H ×1 at 0.3545 0.6462 0.1206
H ×1 at 0.6435 0.3557 0.8952
H ×1 at 0.4277 0.9820 0.0374
H ×1 at 0.5230 0.4818 0.1969
H ×1 at 0.7170 0.5149 0.6729
H ×1 at 0.8099 0.6633 0.9962
H ×1 at 0.9296 0.7434 0.2939
H ×1 at 0.8750 0.2866 0.2621
O ×1 at 0.1182 0.2337 0.9257
O ×1 at 0.0137 0.2474 0.6003
O ×1 at 0.2054 0.6137 0.7003
O ×1 at 0.0293 0.1175 0.2051
O ×1 at 0.2698 0.4294 0.4381
O ×1 at 0.3099 0.8987 0.0691
O ×1 at 0.3586 0.5112 0.1562
O ×1 at 0.6404 0.4875 0.8537
O ×1 at 0.6735 0.0936 0.9488
O ×1 at 0.7323 0.5703 0.5710
O ×1 at 0.9502 0.8829 0.7968
O ×1 at 0.7949 0.3884 0.3105
O ×1 at 0.9889 0.7546 0.4121
O ×1 at 0.8890 0.7591 0.0829
Volume 166.5 Å³ per formula unit, formation energy -376 kcal/mol


Relaxed crystal structures (±0.05 eV/atom)

Nd4Ru
Space group I4_1/amd (No. 141), 20 atoms in the conventional cell
Cell: a = 8.625 Å, c = 8.189 Å
Nd ×16; neighbours 2 Ru at 2.67–3.26 Å, 13 Nd at 3.48–4.80 Å
Ru ×4; neighbours 8 Nd at 2.67–3.26 Å
Volume 152.3 Å³ per formula unit, formation energy -0.139 eV/atom

Cs7V2U8ClO32
Space group Pmmn (No. 59), 100 atoms in the conventional cell
Cell: a = 11.820 Å, b = 21.376 Å, c = 7.482 Å
Cs ×4; neighbours 8 O at 3.02–3.36 Å
Cs ×8; neighbours 10 O at 2.90–3.97 Å, 1 Cl at 3.89 Å
Cs ×2; neighbours 12 O at 2.86–3.87 Å
U ×8; neighbours 7 O at 1.82–2.52 Å
U ×4; neighbours 6 O at 1.81–2.40 Å, 1 Cl at 2.85 Å
U ×4; neighbours 6 O at 1.83–2.28 Å, 1 Cl at 3.50 Å
V ×4; neighbours 4 O at 1.64–1.74 Å
Cl ×2; neighbours 4 U at 2.85–3.50 Å, 4 Cs at 3.89 Å
O ×8; neighbours 1 V at 1.74 Å, 2 U at 2.40–2.52 Å, 2 Cs at 3.42–3.97 Å
O ×8; neighbours 1 U at 1.82 Å, 2 Cs at 2.90–3.30 Å
O ×4; neighbours 1 U at 1.83 Å, 3 Cs at 3.02–3.36 Å
O ×4; neighbours 1 V at 1.64 Å, 4 Cs at 2.95–3.83 Å
O ×8; neighbours 3 U at 2.24–2.31 Å, 2 Cs at 3.53–3.97 Å
O ×4; neighbours 1 U at 1.82 Å, 3 Cs at 2.86–3.06 Å
O ×8; neighbours 3 U at 2.25 Å
O ×4; neighbours 1 U at 1.84 Å, 3 Cs at 2.94–3.36 Å
O ×8; neighbours 1 U at 1.82 Å, 3 Cs at 3.02–3.87 Å
O ×4; neighbours 1 U at 1.81 Å, 2 Cs at 2.99 Å
O ×4; neighbours 1 V at 1.74 Å, 2 U at 2.43 Å, 1 Cs at 3.11 Å
Volume 945.2 Å³ per formula unit, formation energy -3.017 eV/atom

LiMnPO4
Space group Pc (No. 7), 56 atoms in the conventional cell
Cell: a = 4.855 Å, b = 7.770 Å, c = 17.123 Å, β = 105.95 °
Li ×2; neighbours 4 O at 1.88–1.98 Å
Li ×2; neighbours 4 O at 1.84–1.96 Å
Li ×2; neighbours 4 O at 1.88–2.01 Å
Li ×2; neighbours 4 O at 1.95–2.03 Å
Mn ×2; neighbours 6 O at 2.12–2.56 Å
Mn ×2; neighbours 6 O at 2.13–2.61 Å
Mn ×2; neighbours 5 O at 2.05–2.38 Å
Mn ×2; neighbours 5 O at 2.09–2.25 Å
P ×2; neighbours 4 O at 1.52–1.55 Å
P ×2; neighbours 4 O at 1.53–1.55 Å
P ×2; neighbours 4 O at 1.51–1.56 Å
P ×2; neighbours 4 O at 1.52–1.55 Å
O ×2; neighbours 1 P at 1.54 Å, 2 Mn at 2.20–2.27 Å
O ×2; neighbours 1 P at 1.55 Å, 2 Mn at 2.09–2.16 Å
O ×2; neighbours 1 P at 1.54 Å, 2 Li at 1.98–2.01 Å, 1 Mn at 2.19 Å
O ×2; neighbours 1 P at 1.55 Å, 2 Li at 1.93–1.96 Å, 1 Mn at 2.19 Å
O ×2; neighbours 1 P at 1.52 Å, 2 Li at 1.95 Å, 1 Mn at 2.61 Å
O ×2; neighbours 1 P at 1.51 Å, 2 Li at 1.88–1.90 Å
O ×2; neighbours 1 P at 1.55 Å, 2 Mn at 2.10–2.25 Å
O ×2; neighbours 1 P at 1.54 Å, 1 Li at 2.01 Å, 1 Mn at 2.05 Å
O ×2; neighbours 1 P at 1.53 Å, 1 Li at 1.96 Å, 1 Mn at 2.14 Å
O ×2; neighbours 1 P at 1.55 Å, 1 Li at 1.95 Å, 2 Mn at 2.11–2.56 Å
O ×2; neighbours 1 P at 1.53 Å, 1 Li at 1.95 Å, 1 Mn at 2.22 Å
O ×2; neighbours 1 P at 1.52 Å, 1 Li at 1.88 Å, 1 Mn at 2.15 Å
O ×2; neighbours 1 P at 1.55 Å, 1 Li at 1.94 Å, 2 Mn at 2.20–2.38 Å
O ×2; neighbours 1 P at 1.53 Å, 1 Li at 1.84 Å, 1 Mn at 2.14 Å
O ×2; neighbours 1 P at 1.55 Å, 1 Li at 2.03 Å, 2 Mn at 2.12–2.32 Å
O ×2; neighbours 1 P at 1.56 Å, 2 Mn at 2.13–2.15 Å
Volume 77.6 Å³ per formula unit, formation energy -2.520 eV/atom

BaPt5
Space group P6/mmm (No. 191), 6 atoms in the conventional cell
Cell: a = 5.523 Å, c = 4.296 Å
Ba ×1; neighbours 18 Pt at 3.19–3.50 Å, 2 Ba at 4.30 Å
Pt ×2; neighbours 9 Pt at 2.68–3.19 Å, 3 Ba at 3.19 Å
Pt ×3; neighbours 8 Pt at 2.68–2.76 Å, 4 Ba at 3.50 Å
Volume 113.5 Å³ per formula unit, formation energy -0.415 eV/atom


Crystal structures of NdRu2B2 (±0.8 kcal/mol)

A) Fddd, 72.8 Å³ per formula unit, energy above the lowest 0.0 kcal/mol
   Nd: 6 B at 2.85–3.02 Å, 10 Ru at 3.00–3.60 Å, 4 Nd at 3.73 Å
   B: 4 Ru at 2.06–2.15 Å, 3 Nd at 2.85–3.02 Å
   Ru: 4 B at 2.06–2.15 Å, 3 Ru at 2.71–2.79 Å, 5 Nd at 3.00–3.60 Å

B) P-1, 73.1 Å³ per formula unit, energy above the lowest 55.8 kcal/mol
   Nd: 2 to 6 B at 2.59–2.87 Å, 8 to 10 Ru at 2.72–4.22 Å, 6 Nd at 3.62–4.20 Å
   B: 2 to 5 B at 1.71–1.94 Å, 1 to 4 Ru at 2.03–2.48 Å, 1 to 3 Nd at 2.59–2.87 Å
   Ru: 1 to 5 B at 2.03–2.48 Å, 5 to 6 Ru at 2.49–3.64 Å, 4 to 6 Nd at 2.72–4.22 Å


AX2, space group P6_3/mmc: lattice parameter a in Å (±0.7%)

A \ X  Fe    Ru    Os
Nd           5.28  5.33
Sm           5.27  5.31
Tb     5.18  5.25  5.29
Dy           5.24  5.28
Ho     5.15  5.23  5.28
Er     5.14  5.22  5.27
Tm     5.12  5.21  5.26
Yb     5.12        5.26
Lu     5.10  5.20  5.24


Crystal structures of Ba2NdRuO6 (±7 meV/atom)

a) C2/m, 149.8 Å³ per formula unit, energy above the lowest 0 meV/atom; a = 10.318 Å, b = 5.948 Å, c = 5.983 Å, β = 125.3 °
   Ba (0.751, 0.000, 0.752): 12 O at 2.79–3.20 Å
   Nd (0.500, 0.500, 0.500): 6 O at 2.28 Å
   Ru (0.500, 0.000, 0.000): 6 O at 1.95 Å
   O (0.770, 0.500, 0.735): 1 Ru at 1.95 Å, 1 Nd at 2.28 Å, 4 Ba at 2.79–3.20 Å
   O (0.482, 0.231, 0.212): 1 Ru at 1.95 Å, 1 Nd at 2.28 Å, 4 Ba at 2.87–3.11 Å

b) Fm-3m, 150.1 Å³ per formula unit, energy above the lowest 1 meV/atom; a = 8.436 Å
   Ba (0.750, 0.250, 0.750): 12 O at 2.99 Å
   Nd (0.000, 0.000, 0.000): 6 O at 2.27 Å
   Ru (0.000, 0.500, 0.000): 6 O at 1.95 Å
   O (0.000, 0.269, 0.000): 1 Ru at 1.95 Å, 1 Nd at 2.27 Å, 4 Ba at 2.99 Å


Mixtures of solids and their lowest-energy products at 0 K

3 RuO2 + 4 La = 3 Ru + 2 La2O3
Formation energies (kcal/mol): RuO2 −74; La 0; Ru 0; La2O3 −428.
ΔE = 3×(0) + 2×(−428) − 3×(−74) − 4×(0) = −634 ± 6 kcal/mol

BaI2 + CaI2: no products of lower energy found

BeF2 + Tl: no products of lower energy found


RuO2 + Mo → Ru + MoO2   -278 ± 8 kJ/mol
PdF4 + AlF3: no products of lower energy found
PdSe + Ca → Pd + CaSe   -372 ± 11 kJ/mol
CoF3 + PbF2 → CoF2 + PbF3   -26 ± 5 kJ/mol
EuBr2 + TiBr4: no products of lower energy found
TcCl4 + NiCl2: no products of lower energy found


RuO2 + 2 WO2 = Ru + 2 WO3   −2.12 ± 0.18 eV
SiF4 + RuF3: no products of lower energy found
11 SiTe2 + 11 Ce2Te3 = 11 Si + Ce10Te19 + 12 CeTe3   −7.64 ± 1.5 eV
PtO2 + 2 Ba = Pt + 2 BaO   −9.74 ± 0.1 eV
TcF4 + 2 Ni = Tc + 2 NiF2   −3.51 ± 0.14 eV
Yb2Se3 + Al2Se3: no products of lower energy found
RhCl3 + HoCl3: no products of lower energy found
HBr + TmBr3: no products of lower energy found